# Polymorphs of FeCoGe (computed, machine-learned potential, ±0.5 kcal/mol)

A) P6_3/mmc, 36.1 Å³ per formula unit, energy above the lowest 0.0 kcal/mol
   Fe: 2 Fe at 2.52 Å, 6 Ge at 2.67 Å, 6 Co at 2.67 Å
   Co: 5 Ge at 2.35–2.52 Å, 6 Fe at 2.67 Å, 6 Co at 3.44 Å
   Ge: 5 Co at 2.35–2.52 Å, 6 Fe at 2.67 Å

B) P-3m1, 35.3 Å³ per formula unit, energy above the lowest 8.0 kcal/mol
   Fe: 5 Ge at 2.40–2.57 Å, 6 Co at 2.50–2.81 Å, 3 Fe at 2.97 Å
   Co: 6 Fe at 2.50 Å, 2 Co at 2.52 Å, 6 Ge at 2.78 Å
   Co: 2 Co at 2.52 Å, 6 Ge at 2.52 Å, 6 Fe at 2.81 Å
   Ge: 5 Fe at 2.40–2.57 Å, 6 Co at 2.52–2.78 Å

* * *

# Polymorphs of Co4Ge (±0.8 kcal/mol)

a) R-3m, 58.2 Å³ per formula unit, energy above the lowest 6.5 kcal/mol; a = 2.615 Å, c = 29.471 Å
   Co (0.333, 0.667, 0.067): 9 Co at 2.46–2.61 Å, 3 Ge at 2.49 Å
   Co (0.667, 0.333, 0.133): 12 Co at 2.46–2.61 Å
   Ge (0.667, 0.333, 0.333): 6 Co at 2.49 Å, 6 Ge at 2.61 Å

b) Amm2, 58.8 Å³ per formula unit, energy above the lowest 0.0 kcal/mol; a = 2.682 Å, b = 2.610 Å, c = 16.819 Å
   Co (0.000, 0.000, 0.394): 9 Co at 2.46–3.18 Å, 4 Ge at 2.47 Å
   Co (0.500, 0.500, 0.299): 13 Co at 2.45–3.13 Å, 1 Ge at 3.21 Å
   Co (0.000, 0.000, 0.205): 13 Co at 2.43–3.18 Å
   Co (0.500, 0.500, 0.113): 9 Co at 2.43–3.13 Å, 2 Ge at 2.44 Å
   Ge (0.500, 0.500, 0.490): 7 Co at 2.44–3.21 Å, 4 Ge at 2.61–2.68 Å

* * *

# Polymorphs of Co2Ge3S3 (±7 meV/atom)

a) R-3, 127.3 Å³ per formula unit, relative energy 0 meV/atom; a = 11.283 Å, c = 13.850 Å
   Co (0.164, 0.832, 0.089): 3 S at 2.24–2.27 Å, 3 Ge at 2.30–2.32 Å
   Co (0.333, 0.667, 0.421): 3 S at 2.24 Å, 3 Ge at 2.31 Å
   Ge (0.940, 0.397, 0.395): 2 Co at 2.30–2.32 Å, 2 S at 2.36–2.53 Å
   Ge (0.159, 0.504, 0.006): 2 Co at 2.30 Å, 2 S at 2.36–2.53 Å
   S (0.151, 0.504, 0.501): 2 Co at 2.24–2.27 Å, 2 Ge at 2.36–2.53 Å
   S (0.267, 0.881, 0.234): 2 Co at 2.24–2.26 Å, 2 Ge at 2.36–2.53 Å

b) C2/m, 132.1 Å³ per formula unit, relative energy 316 meV/atom; a = 11.520 Å, b = 7.848 Å, c = 7.805 Å, β = 131.5 °
   Co (0.250, 0.750, 0.500): 4 S at 2.22–2.28 Å, 2 Ge at 2.41 Å
   Co (0.250, 0.750, 0.000): 2 S at 2.16 Å, 4 Ge at 2.30–2.35 Å
   Ge (0.855, 0.000, 0.204): 2 Co at 2.30 Å, 2 S at 2.40–2.50 Å
   Ge (0.498, 0.843, 0.158): 2 Co at 2.35–2.41 Å, 2 Ge at 2.47–2.50 Å
   S (0.303, 0.863, 0.298): 1 S at 2.15 Å, 2 Co at 2.16–2.22 Å
   S (0.856, 0.000, 0.512): 2 Co at 2.28 Å, 2 Ge at 2.40–2.50 Å

* * *

# ECoGe, E = La, Ce, Pr and Nd, space group P4/nmm (No. 129) (±1.2 kcal/mol per atom)

- LaCoGe: a 4.168 Å, c 7.090 Å, energy of formation -46 kcal/mol
- CeCoGe: a 4.156 Å, c 6.824 Å, energy of formation -49 kcal/mol
- PrCoGe: a 4.137 Å, c 6.836 Å, energy of formation -48 kcal/mol
- NdCoGe: a 4.116 Å, c 6.810 Å, energy of formation -48 kcal/mol